# Relaxed crystal structures (computed, machine-learned potential, ±0.05 eV per atom)

### MgTi2S4
Space group Imma (No. 74), 28 atoms in the conventional cell
Cell: a = 7.218 Å, b = 7.358 Å, c = 10.440 Å
Mg ×4 at 0.0000 0.5000 0.0000; neighbours 6 S at 2.54–2.59 Å
Ti ×4 at 0.5000 0.7500 0.1217; neighbours 4 S at 2.33–2.37 Å
Ti ×4 at 0.7500 0.2500 0.2500; neighbours 6 S at 2.48–2.51 Å
S ×8 at 0.0000 0.0134 0.2479; neighbours 3 Ti at 2.37–2.51 Å, 1 Mg at 2.59 Å
S ×8 at 0.2420 0.2500 0.0121; neighbours 2 Ti at 2.33–2.48 Å, 2 Mg at 2.54 Å
Volume 138.6 Å³ per formula unit, formation energy -9.84 eV per formula unit

---

### Sr3Ca5Mn8O24
Space group P-1 (No. 2), 160 atoms in the conventional cell
Cell: a = 10.582 Å, b = 10.621 Å, c = 14.974 Å, α = 90.00 °, β = 89.98 °, γ = 89.92 °
Sr: neighbours 12 O at 2.41–3.05 Å
Ca: neighbours 12 O at 2.32–3.15 Å
Mn: neighbours 6 O at 1.87–1.93 Å
O: neighbours 2 Mn at 1.87–1.93 Å, 1 to 4 Ca at 2.32–3.15 Å, 0 to 3 Sr at 2.41–3.05 Å
Volume 420.8 Å³ per formula unit, formation energy -100.78 eV per formula unit

---

### Li6Ca12Re4N16O3
Space group I-43d (No. 220), 164 atoms in the conventional cell
Cell: a = 12.956 Å
Li ×24 at 0.5000 0.7500 0.7257; neighbours 1 O at 1.93 Å, 2 N at 2.06 Å
Ca ×48 at 0.4249 0.3639 0.0348; neighbours 1 O at 2.31 Å, 5 N at 2.41–2.74 Å
Re ×16 at 0.6128 0.6128 0.6128; neighbours 4 N at 1.83–1.88 Å
N ×48 at 0.4057 0.6402 0.2761; neighbours 1 Re at 1.88 Å, 1 Li at 2.06 Å, 4 Ca at 2.41–2.74 Å
N ×16 at 0.4442 0.4442 0.4442; neighbours 1 Re at 1.83 Å, 3 Ca at 2.51 Å
O ×12 at 0.6250 0.5000 0.2500; neighbours 2 Li at 1.93 Å, 4 Ca at 2.31 Å
Volume 543.6 Å³ per formula unit, formation energy -46.51 eV per formula unit
Same arrangement of atoms: Li6Ca12W4N16O3, Li6Ca12Mo4N16O3

---

### Rb3Os
Space group Fm-3m (No. 225), 16 atoms in the conventional cell
Cell: a = 8.711 Å
Rb ×8 at 0.2500 0.7500 0.7500; neighbours 10 Rb at 3.77–4.36 Å, 4 Os at 3.77 Å
Rb ×4 at 0.5000 0.0000 0.0000; neighbours 8 Rb at 3.77 Å, 6 Os at 4.36 Å
Os ×4 at 0.0000 0.0000 0.0000; neighbours 14 Rb at 3.77–4.36 Å
Volume 165.3 Å³ per formula unit, formation energy 5.80 eV per formula unit
Same arrangement of atoms: VFe3, Tc3Sn, Mg3Cd, Ba3Mo